Relaxed crystal structures (calculated, ±5 kJ/mol per atom)

YbY3
Space group I4/mmm (No. 139), 8 atoms in the conventional cell
Cell: a = 5.066 Å, c = 10.174 Å
Yb ×2 at 0.0000 0.0000 0.0000; neighbours 12 Y at 3.58 Å
Y ×4 at 0.0000 0.5000 0.2500; neighbours 8 Y at 3.58 Å, 4 Yb at 3.59 Å
Y ×2 at 0.0000 0.0000 0.5000; neighbours 4 Yb at 3.58 Å, 8 Y at 3.59 Å
Volume 130.5 Å³ per formula unit, formation energy 40 kJ/mol
Same arrangement of atoms: Ho3Er, Na3Tc, Pr3Nd, SmHo3

Na4ThW4O16
Space group I4_1/a (No. 88), 100 atoms in the conventional cell, origin choice 2
Cell: a = 11.438 Å, c = 11.730 Å
Na ×16 at 0.2809 0.3686 0.5950; neighbours 6 O at 2.32–2.47 Å
Th ×4 at 0.0000 0.2500 0.1250; neighbours 8 O at 2.39 Å
W ×16 at 0.4085 0.5681 0.3680; neighbours 4 O at 1.75–1.83 Å
O ×16 at 0.8857 0.1900 0.9636; neighbours 1 W at 1.81 Å, 1 Th at 2.40 Å, 1 Na at 2.47 Å
O ×16 at 0.8224 0.1631 0.1919; neighbours 1 W at 1.83 Å, 1 Th at 2.39 Å, 1 Na at 2.44 Å
O ×16 at 0.2934 0.5693 0.2690; neighbours 1 W at 1.75 Å, 2 Na at 2.32–2.47 Å
O ×16 at 0.4595 0.4089 0.7032; neighbours 1 W at 1.75 Å, 2 Na at 2.35–2.45 Å
Volume 383.7 Å³ per formula unit, formation energy -6084 kJ/mol
Same arrangement of atoms: Na4UMo4O16, Na4ZrMo4O16, Na4ThMo4O16

NaPuF4
Space group P1 (No. 1), 18 atoms in the conventional cell
Cell: a = 6.086 Å, b = 7.121 Å, c = 7.135 Å, α = 63.23 °, β = 64.81 °, γ = 64.80 °
Na ×1 at 0.6674 0.4844 0.1646; neighbours 6 F at 2.27–2.45 Å
Na ×1 at 0.6629 0.0073 0.6792; neighbours 6 F at 2.26–2.39 Å
Na ×1 at 0.3300 0.4398 0.8966; neighbours 9 F at 2.35–2.70 Å
Pu ×1 at 0.0035 0.0065 0.9896; neighbours 9 F at 2.37–2.47 Å
Pu ×1 at 0.9970 0.5064 0.4973; neighbours 9 F at 2.37–2.49 Å
Pu ×1 at 0.3359 0.9310 0.3989; neighbours 9 F at 2.40–2.42 Å
F ×1 at 0.5894 0.7174 0.6526; neighbours 2 Pu at 2.37–2.42 Å, 2 Na at 2.39–2.58 Å
F ×1 at 0.5943 0.1775 0.1874; neighbours 2 Na at 2.33–2.68 Å, 2 Pu at 2.38–2.40 Å
F ×1 at 0.3669 0.5506 0.4923; neighbours 2 Na at 2.38–2.56 Å, 2 Pu at 2.39–2.42 Å
F ×1 at 0.3702 0.0165 0.0213; neighbours 2 Na at 2.34–2.66 Å, 2 Pu at 2.37–2.41 Å
F ×1 at 0.0358 0.2883 0.3063; neighbours 2 Pu at 2.38–2.41 Å, 2 Na at 2.45–2.70 Å
F ×1 at 0.0457 0.8269 0.7611; neighbours 2 Na at 2.31–2.55 Å, 2 Pu at 2.37–2.42 Å
F ×1 at 0.2592 0.6324 0.1218; neighbours 2 Na at 2.35 Å, 2 Pu at 2.42–2.44 Å
F ×1 at 0.2801 0.1377 0.6165; neighbours 1 Na at 2.27 Å, 3 Pu at 2.42–2.47 Å
F ×1 at 0.7553 0.7409 0.2232; neighbours 1 Na at 2.35 Å, 3 Pu at 2.40–2.49 Å
F ×1 at 0.7527 0.2506 0.7377; neighbours 2 Na at 2.26–2.38 Å, 2 Pu at 2.41 Å
F ×1 at 0.9816 0.3894 0.8764; neighbours 2 Na at 2.27–2.37 Å, 2 Pu at 2.42 Å
F ×1 at 0.9720 0.8965 0.3773; neighbours 1 Na at 2.37 Å, 3 Pu at 2.40–2.47 Å
Volume 79.7 Å³ per formula unit, formation energy -2180 kJ/mol

Ni3Al
Space group P6_3/mmc (No. 194), 8 atoms in the conventional cell
Cell: a = 5.036 Å, c = 4.055 Å
Al ×2 at 0.6667 0.3333 0.2500; neighbours 12 Ni at 2.50 Å
Ni ×6 at 0.3294 0.1647 0.7500; neighbours 8 Ni at 2.48–2.55 Å, 4 Al at 2.50 Å
Volume 44.5 Å³ per formula unit, formation energy -161 kJ/mol
Same arrangement of atoms: AgAu3, Sr3Eu, CeEu3, CdIn3

Relaxed crystal structures (±1.2 kcal/mol per atom)

NaZr2Sn2P5SO24
Space group P1 (No. 1), 105 atoms in the conventional cell
Cell: a = 8.597 Å, b = 8.599 Å, c = 22.772 Å, α = 89.88 °, β = 89.93 °, γ = 60.10 °
Na: neighbours 6 O at 2.42–2.84 Å
Zr: neighbours 6 O at 1.99–2.19 Å
Sn: neighbours 6 O at 1.97–2.14 Å
P: neighbours 4 O at 1.50–1.55 Å
S: neighbours 4 O at 1.46 Å
O: neighbours 0 to 1 P at 1.50–1.55 Å, 0 to 1 Sn at 1.97–2.14 Å, 0 to 1 Zr at 1.99–2.19 Å, 0 to 1 S at 1.46 Å, 0 to 1 Na at 2.42–2.84 Å
Volume 486.4 Å³ per formula unit, formation energy -2083 kcal/mol

CaNi2P2
Space group I4/mmm (No. 139), 10 atoms in the conventional cell
Cell: a = 3.898 Å, c = 9.341 Å
Ca ×2 at 0.0000 0.0000 0.0000; neighbours 10 P at 2.98–3.53 Å, 8 Ni at 3.04 Å, 4 Ca at 3.90 Å
Ni ×4 at 0.0000 0.5000 0.2500; neighbours 4 P at 2.28 Å, 4 Ni at 2.76 Å, 4 Ca at 3.04 Å
P ×4 at 0.5000 0.5000 0.1224; neighbours 4 Ni at 2.28 Å, 1 P at 2.29 Å, 5 Ca at 2.98–3.53 Å
Volume 71.0 Å³ per formula unit, formation energy -103 kcal/mol
Same arrangement of atoms: BaAg2Sn2, LuFe2Si2, PuNi2Si2, SrPd2As2

K2CrOF5
Space group Cmcm (No. 63), 36 atoms in the conventional cell
Cell: a = 8.658 Å, b = 7.424 Å, c = 8.217 Å
K ×8 at 0.7942 0.0000 0.5000; neighbours 10 F at 2.73–3.03 Å, 2 O at 3.27 Å
Cr ×4 at 0.0000 0.3040 0.2500; neighbours 1 O at 1.57 Å, 5 F at 1.84–1.94 Å
O ×4 at 0.0000 0.5150 0.2500; neighbours 1 Cr at 1.57 Å, 4 K at 3.27 Å
F ×8 at 0.0000 0.2800 0.4732; neighbours 1 Cr at 1.84 Å, 4 K at 2.75–3.03 Å
F ×4 at 0.0000 0.0433 0.2500; neighbours 1 Cr at 1.94 Å, 4 K at 2.74 Å
F ×8 at 0.7876 0.2771 0.2500; neighbours 1 Cr at 1.85 Å, 4 K at 2.73–2.91 Å
Volume 132.0 Å³ per formula unit, formation energy -560 kcal/mol

Li2ZrO3
Space group C2/c (No. 15), 24 atoms in the conventional cell
Cell: a = 5.343 Å, b = 9.004 Å, c = 5.372 Å, β = 111.91 °
Li ×4 at 0.5000 0.7587 0.2500; neighbours 6 O at 2.13–2.22 Å
Li ×4 at 0.5000 0.0754 0.2500; neighbours 6 O at 2.04–2.36 Å
Zr ×4 at 0.5000 0.4087 0.2500; neighbours 6 O at 2.07–2.11 Å
O ×4 at 0.7500 0.7500 0.0000; neighbours 2 Zr at 2.07 Å, 4 Li at 2.17–2.22 Å
O ×8 at 0.7692 0.0757 0.9880; neighbours 4 Li at 2.04–2.36 Å, 2 Zr at 2.09–2.11 Å
Volume 59.9 Å³ per formula unit, formation energy -419 kcal/mol